# Median bond lengths in relaxed crystals (calculated, machine-learned potential)

Fe(II)–Cl: neighbours 6; average length, median 2.47 Å; average length, middle 80% 2.46–2.49 Å; crystals 15; example RbFeCl3.

---

| bond | neighbours | average length, median (Å) | average length, middle 80% (Å) | crystals | example |
| --- | --- | --- | --- | --- | --- |
| Ge(II)–Br | 3 | 2.54 | 2.47–2.63 | 8 | RbGeBr3 |